## Relaxed crystal structures (calculated, ±0.05 eV/atom)

### FePO6
Space group P-1 (No. 2), 32 atoms in the conventional cell
Cell: a = 5.418 Å, b = 8.844 Å, c = 9.518 Å, α = 91.48 °, β = 90.39 °, γ = 90.09 °
Fe ×2 at 0.5178 0.6855 0.6691; neighbours 4 O at 1.84 Å
Fe ×2 at 0.0243 0.8168 0.1669; neighbours 4 O at 1.84–1.86 Å
P ×2 at 0.0190 0.8092 0.8282; neighbours 4 O at 1.53 Å
P ×2 at 0.5257 0.6879 0.3301; neighbours 4 O at 1.52 Å
O ×2 at 0.0228 0.7538 0.9789; neighbours 1 P at 1.53 Å, 1 Fe at 1.86 Å
O ×2 at 0.5187 0.7442 0.4831; neighbours 1 P at 1.53 Å, 1 Fe at 1.86 Å
O ×2 at 0.8339 0.7149 0.7419; neighbours 1 P at 1.53 Å, 1 Fe at 1.86 Å
O ×2 at 0.2852 0.7263 0.2562; neighbours 1 P at 1.52 Å, 1 Fe at 1.84 Å
O ×2 at 0.4372 0.4832 0.6762; neighbours 1 P at 1.53 Å, 1 Fe at 1.84 Å
O ×2 at 0.0581 0.0250 0.1734; neighbours 1 P at 1.53 Å, 1 Fe at 1.85 Å
O ×2 at 0.2767 0.7931 0.7657; neighbours 1 P at 1.53 Å, 1 Fe at 1.85 Å
O ×2 at 0.7383 0.7644 0.2566; neighbours 1 P at 1.52 Å, 1 Fe at 1.84 Å
O ×2 at 0.0355 0.5590 0.4769; neighbours 1 O at 1.21 Å
O ×2 at 0.5227 0.9413 0.0281; neighbours 1 O at 1.20 Å
O ×2 at 0.5707 0.5514 0.9904; neighbours 1 O at 1.21 Å
O ×2 at 0.0754 0.9504 0.4926; neighbours 1 O at 1.21 Å
Volume 114.0 Å³ per formula unit, formation energy −1.635 eV/atom

---

### TiAu
Space group Pm-3m (No. 221), 2 atoms in the conventional cell
Cell: a = 3.230 Å
Ti ×1 at 0.0000 0.0000 0.0000; neighbours 8 Au at 2.80 Å, 6 Ti at 3.23 Å
Au ×1 at 0.5000 0.5000 0.5000; neighbours 8 Ti at 2.80 Å, 6 Au at 3.23 Å
Volume 33.7 Å³ per formula unit, formation energy −0.321 eV/atom
Same arrangement of atoms: RuGa, ScRu, LuPd, HoAg

---

### Ce2Pt7Ge4
Space group Pnma (No. 62), 52 atoms in the conventional cell
Cell: a = 19.859 Å, b = 4.043 Å, c = 11.384 Å
Ce ×4 at 0.5271 0.7500 0.2433; neighbours 6 Ge at 3.10–3.15 Å, 11 Pt at 3.21–3.62 Å, 3 Ce at 4.04–4.60 Å
Ce ×4 at 0.7820 0.2500 0.5144; neighbours 12 Pt at 3.07–4.00 Å, 7 Ge at 3.23–4.04 Å, 3 Ce at 4.04–4.60 Å
Ge ×4 at 0.9148 0.7500 0.9232; neighbours 7 Pt at 2.40–2.75 Å, 3 Ce at 3.10–4.04 Å
Ge ×4 at 0.7555 0.2500 0.7945; neighbours 7 Pt at 2.41–3.19 Å, 3 Ce at 3.23–3.30 Å
Ge ×4 at 0.5875 0.2500 0.0651; neighbours 5 Pt at 2.42–2.57 Å, 4 Ce at 3.11–3.34 Å
Ge ×4 at 0.0947 0.7500 0.7477; neighbours 7 Pt at 2.47–2.61 Å, 3 Ce at 3.15–3.86 Å
Pt ×4 at 0.5414 0.7500 0.9528; neighbours 4 Ge at 2.52–2.57 Å, 4 Pt at 2.82–2.91 Å, 4 Ce at 3.31–3.58 Å
Pt ×4 at 0.8707 0.7500 0.1207; neighbours 4 Ge at 2.41–3.19 Å, 7 Pt at 2.75–2.89 Å, 2 Ce at 3.26–3.47 Å
Pt ×4 at 0.0353 0.7500 0.9387; neighbours 4 Ge at 2.40–2.75 Å, 5 Pt at 2.82–2.83 Å, 3 Ce at 3.25–3.62 Å
Pt ×4 at 0.1616 0.7500 0.0513; neighbours 3 Ge at 2.41–2.54 Å, 6 Pt at 2.82–3.08 Å, 3 Ce at 3.22–3.55 Å
Pt ×4 at 0.3474 0.7500 0.7543; neighbours 4 Ge at 2.42–2.78 Å, 3 Pt at 2.71–3.08 Å, 5 Ce at 3.21–4.00 Å
Pt ×4 at 0.2840 0.2500 0.3181; neighbours 3 Ge at 2.52–2.54 Å, 6 Pt at 2.71–3.35 Å, 3 Ce at 3.07–3.79 Å
Pt ×4 at 0.8648 0.7500 0.3693; neighbours 4 Ge at 2.42–2.55 Å, 5 Pt at 2.83–3.35 Å, 3 Ce at 3.09–3.47 Å
Volume 228.5 Å³ per formula unit, formation energy −0.869 eV/atom

---

### Na7Zn3HfP5SO24
Space group P1 (No. 1), 123 atoms in the conventional cell
Cell: a = 8.908 Å, b = 8.920 Å, c = 21.534 Å, α = 88.37 °, β = 89.87 °, γ = 60.40 °
Na: neighbours 5 to 8 O at 2.26–3.04 Å
Hf: neighbours 6 O at 1.99–2.12 Å
Zn: neighbours 4 to 6 O at 1.94–2.31 Å
P: neighbours 4 O at 1.50–1.58 Å
S: neighbours 4 O at 1.45–1.50 Å
O: neighbours 0 to 1 P at 1.50–1.58 Å, 0 to 1 Zn at 1.94–2.31 Å, 0 to 3 Na at 2.26–3.04 Å, 0 to 1 S at 1.45–1.50 Å, 0 to 1 Hf at 1.99–2.12 Å
Volume 495.7 Å³ per formula unit, formation energy −2.484 eV/atom

---

### NaDyO2
Space group R-3m (No. 166), 12 atoms in the conventional cell
Cell: a = 3.404 Å, c = 16.454 Å
Na ×3 at 0.3333 0.6667 0.6667; neighbours 6 O at 2.52 Å
Dy ×3 at 0.6667 0.3333 0.8333; neighbours 6 O at 2.29 Å
O ×6 at 0.0000 0.0000 0.7624; neighbours 3 Dy at 2.29 Å, 3 Na at 2.52 Å
Volume 55.0 Å³ per formula unit, formation energy −3.083 eV/atom
Same arrangement of atoms: NaSbTe2, Hg2TeSe, CeUN2, NaSmSe2

---

### YZr5O11
Space group Pm (No. 6), 17 atoms in the conventional cell
Cell: a = 6.443 Å, b = 3.519 Å, c = 8.908 Å, β = 90.65 °
Y ×1 at 0.8305 0.0000 0.6657; neighbours 6 O at 2.22–2.34 Å
Zr ×1 at 0.1833 0.0000 0.3320; neighbours 8 O at 2.06–2.70 Å
Zr ×1 at 0.5062 0.0000 0.9950; neighbours 8 O at 2.03–2.48 Å
Zr ×1 at 0.6646 0.5000 0.3280; neighbours 7 O at 2.05–2.40 Å
Zr ×1 at 0.3145 0.5000 0.6679; neighbours 7 O at 2.07–2.29 Å
Zr ×1 at 0.9914 0.5000 0.0026; neighbours 8 O at 2.08–2.52 Å
O ×1 at 0.7808 0.0000 0.4127; neighbours 3 Zr at 2.05–2.70 Å, 1 Y at 2.27 Å
O ×1 at 0.4680 0.0000 0.2289; neighbours 4 Zr at 2.06–2.34 Å
O ×1 at 0.4802 0.0000 0.7227; neighbours 3 Zr at 2.11–2.43 Å, 1 Y at 2.32 Å
O ×1 at 0.8002 0.0000 0.9142; neighbours 3 Zr at 2.03–2.28 Å, 1 Y at 2.22 Å
O ×1 at 0.1373 0.0000 0.0708; neighbours 4 Zr at 2.08–2.48 Å
O ×1 at 0.1464 0.0000 0.5617; neighbours 3 Zr at 2.06–2.27 Å, 1 Y at 2.25 Å
O ×1 at 0.3657 0.5000 0.9227; neighbours 4 Zr at 2.08–2.52 Å
O ×1 at 0.6966 0.5000 0.0990; neighbours 4 Zr at 2.05–2.33 Å
O ×1 at 0.0292 0.5000 0.2735; neighbours 4 Zr at 2.08–2.42 Å
O ×1 at 0.0254 0.5000 0.7679; neighbours 2 Zr at 2.07–2.10 Å, 2 Y at 2.34 Å
O ×1 at 0.3824 0.5000 0.4361; neighbours 4 Zr at 2.07–2.36 Å
Volume 201.9 Å³ per formula unit, formation energy −3.692 eV/atom